Mixtures of solids and their lowest-energy products at 0 K (calculated)

La2S3 + Cd: no products of lower energy found
In2O3 + Rh2O3: no products of lower energy found
LaI3 + Tb: no products of lower energy found
InBr3 + Rh: no products of lower energy found
ThF4 + Pd: no products of lower energy found
WSe2 + Tb2Se3: no products of lower energy found

---

RuS2 + HgS: no products of lower energy found
Ag2O + NiO = Ag + AgNiO2   -0.20 ± 0.1 eV
2 PCl3 + 3 Eu = 2 P + 3 EuCl2   -19.05 ± 0.2 eV
Lu2S3 + Co2S3: no products of lower energy found
EuF2 + Zn: no products of lower energy found
Sm2S3 + Ce2S3: no products of lower energy found
BeO + PdO: no products of lower energy found
TaBr5 + SnBr4: no products of lower energy found
5 TcS2 + 6 Np = 5 Tc + 2 Np3S5   -21.57 ± 1.8 eV
CaS + Dy: no products of lower energy found